# Solid-state reactions, energies at 0 K (calculated)

LiCl + NaCl → NaLiCl2
Formation energies (kcal/mol): LiCl -97.9999; NaCl -98.6586; NaLiCl2 -193.1607.
ΔE = 1×(-193.1607) − 1×(-97.9999) − 1×(-98.6586) ≈ 3 ± 0.7 kcal/mol

TiSe2 + ZrSe2 → ZrTiSe4
Formation energies (kcal/mol): TiSe2 -85.0; ZrSe2 -105.2; ZrTiSe4 -187.6.
ΔE = 1×(-187.6) − 1×(-85.0) − 1×(-105.2) ≈ 3 ± 4 kcal/mol

3 Cs2O + Ho2O3 → 2 Cs3HoO3
Formation energies (kcal/mol): Cs2O -81.1; Ho2O3 -451.2; Cs3HoO3 -353.9.
ΔE = 2×(-353.9) − 3×(-81.1) − 1×(-451.2) ≈ -13 ± 5 kcal/mol

* * *

PtF4 + HoF3 → HoPtF7   -64 ± 6 kJ/mol
3 ThF4 + CsF → CsTh3F13   -135 ± 12 kJ/mol
Li2S + Co2S3 → 2 LiCoS2   -5 ± 18 kJ/mol
3 AlBr3 + SmBr3 → SmAl3Br12   -21 ± 11 kJ/mol
ZrO2 + TiO2 → ZrTiO4   12 ± 10 kJ/mol
2 LiBr + MgBr2 → Li2MgBr4   -1 ± 5 kJ/mol
CdS + ZnS → ZnCdS2   6 ± 9 kJ/mol
NbF5 + 2 KF → K2NbF7   -195 ± 7 kJ/mol
Ag2Se + Dy2Se3 → 2 AgDySe2   -13 ± 20 kJ/mol
2 GeS2 + Rb2S → Rb2Ge2S5   -211 ± 20 kJ/mol